## ErH polymorphs (computed, from a machine-learned potential, ±7 meV/atom)

a) P6_3/mmc, 28.9 Å³ per formula unit, energy above the lowest 0 meV/atom
   Er: 6 H at 2.44 Å
   H: 6 Er at 2.44 Å
b) Fm-3m, 27.7 Å³ per formula unit, energy above the lowest 10 meV/atom
   Er: 6 H at 2.40 Å
   H: 6 Er at 2.40 Å

---

## ErH3 polymorphs (±3 kJ/mol)

A) P6_3/mmc, 35.8 Å³ per formula unit, energy above the lowest 2.3 kJ/mol
   Er: 11 H at 2.07–2.30 Å
   H: 3 Er at 2.07 Å
   H: 4 Er at 2.21–2.30 Å

B) P-3c1, 35.6 Å³ per formula unit, energy above the lowest 0.0 kJ/mol
   Er: 11 H at 2.09–2.45 Å
   H: 4 Er at 2.20–2.45 Å
   H: 3 Er at 2.09 Å
   H: 3 Er at 2.09 Å

C) Fm-3m, 31.9 Å³ per formula unit, energy above the lowest 28.9 kJ/mol
   Er: 14 H at 2.18–2.52 Å
   H: 4 Er at 2.18 Å
   H: 6 Er at 2.52 Å

---

## ErH3S3O12 polymorphs (±12 kJ/mol)

a) Pbca, 230.9 Å³ per formula unit, energy above the lowest 0.0 kJ/mol; a = 9.458 Å, b = 16.434 Å, c = 11.884 Å
   Er: 8 O at 2.29–2.36 Å
   H: 1 O at 0.98 Å
   S: 4 O at 1.44–1.56 Å
   O: 1 S at 1.44–1.56 Å, 0 to 1 Er at 2.29–2.36 Å, 0 to 1 H at 0.98 Å
b) P2_1/c, 214.0 Å³ per formula unit, energy above the lowest 2.3 kJ/mol; a = 5.197 Å, b = 13.502 Å, c = 13.082 Å, β = 111.2 °
   Er: 8 O at 2.25–2.52 Å
   H: 1 O at 0.98 Å
   S: 4 O at 1.43–1.57 Å
   O: 1 S at 1.43–1.57 Å, 0 to 1 Er at 2.25–2.52 Å, 0 to 1 H at 0.98 Å

---

## ErInO3 polymorphs (±3 kJ/mol)

1) Pnma, 63.1 Å³ per formula unit, relative energy 15.3 kJ/mol; a = 5.768 Å, b = 8.054 Å, c = 5.436 Å
   Er (0.433, 0.750, 0.524): 8 O at 2.21–2.95 Å
   In (0.000, 0.000, 0.500): 6 O at 2.12–2.20 Å
   O (0.930, 0.250, 0.645): 2 In at 2.20 Å, 2 Er at 2.21–2.29 Å
   O (0.691, 0.576, 0.687): 2 In at 2.12–2.14 Å, 3 Er at 2.23–2.95 Å
2) P6_3cm, 68.2 Å³ per formula unit, relative energy 0.0 kJ/mol; a = 6.231 Å, c = 12.179 Å
   Er (0.667, 0.333, 0.730): 7 O at 2.30–2.49 Å
   Er (0.000, 0.000, 0.767): 7 O at 2.25–2.39 Å
   In (0.667, 0.667, 0.996): 5 O at 2.08–2.12 Å
   O (0.695, 0.695, 0.168): 1 In at 2.10 Å, 3 Er at 2.25–2.30 Å
   O (0.637, 0.637, 0.826): 1 In at 2.08 Å, 3 Er at 2.31–2.38 Å
   O (0.667, 0.333, 0.525): 3 In at 2.11 Å, 1 Er at 2.49 Å
   O (0.000, 0.000, 0.963): 3 In at 2.12 Å, 1 Er at 2.39 Å

---

## ErMn2 polymorphs (±1.9 kJ/mol)

A) P6_3/mmc, 53.2 Å³ per formula unit, energy above the lowest 0.0 kJ/mol; a = 5.364 Å, c = 8.546 Å
   Er (0.333, 0.667, 0.438): 12 Mn at 3.08–3.14 Å, 4 Er at 3.21–3.27 Å
   Mn (0.168, 0.335, 0.750): 6 Mn at 2.64–2.70 Å, 6 Er at 3.08–3.12 Å
   Mn (0.000, 0.000, 0.000): 6 Mn at 2.64 Å, 6 Er at 3.14 Å

B) Fd-3m, 53.6 Å³ per formula unit, energy above the lowest 1.4 kJ/mol; a = 7.541 Å; origin choice 2
   Er (0.375, 0.375, 0.875): 12 Mn at 3.13 Å, 4 Er at 3.27 Å
   Mn (0.250, 0.750, 0.000): 6 Mn at 2.67 Å, 6 Er at 3.13 Å

---

## ErMnGa polymorphs (±7 meV/atom)

1) Amm2, 58.8 Å³ per formula unit, relative energy 173 meV/atom; a = 3.946 Å, b = 12.445 Å, c = 7.188 Å
   Er (0.500, 0.297, 0.826): 5 Ga at 2.93–3.21 Å, 6 Mn at 2.94–3.22 Å, 6 Er at 3.76–3.95 Å
   Er (0.500, 0.500, 0.438): 5 Ga at 2.91–3.27 Å, 6 Mn at 2.92–3.20 Å, 6 Er at 3.76–3.95 Å
   Mn (0.000, 0.166, 0.027): 2 Ga at 2.70 Å, 1 Mn at 2.79 Å, 6 Er at 2.92–2.95 Å
   Mn (0.000, 0.500, 0.788): 4 Ga at 2.64–3.10 Å, 2 Mn at 2.79 Å, 6 Er at 3.20–3.22 Å
   Ga (0.500, 0.500, 0.033): 2 Mn at 2.64 Å, 4 Ga at 2.70 Å, 3 Er at 2.91–2.93 Å
   Ga (0.000, 0.370, 0.155): 3 Mn at 2.70–3.10 Å, 2 Ga at 2.70 Å, 6 Er at 3.11–3.27 Å
2) P-62m, 59.8 Å³ per formula unit, relative energy 0 meV/atom; a = 7.017 Å, c = 4.209 Å
   Er (0.000, 0.422, 0.500): 5 Ga at 2.96 Å, 6 Mn at 3.18–3.32 Å, 6 Er at 3.63–4.21 Å
   Mn (0.000, 0.762, 0.000): 4 Ga at 2.69–2.74 Å, 2 Mn at 2.89 Å, 6 Er at 3.18–3.32 Å
   Ga (0.333, 0.667, 0.000): 3 Mn at 2.74 Å, 6 Er at 2.97 Å
   Ga (0.000, 0.000, 0.500): 6 Mn at 2.69 Å, 3 Er at 2.96 Å